# Relaxed crystal structure (computed, machine-learned potential, ±0.05 eV/atom)

### MgLa2Cu2
Space group P4/mbm (No. 127), 10 atoms in the conventional cell
Cell: a = 7.955 Å, c = 3.868 Å
La ×4 at 0.6760 0.1760 0.5000
Mg ×2 at 0.5000 0.5000 0.0000
Cu ×4 at 0.8823 0.3823 0.0000
Volume 122.4 Å³ per formula unit, formation energy −0.172 eV/atom

# Relaxed crystal structures (±0.05 eV per atom)

Li3Sb3P4O16
Space group P2_1 (No. 4), 52 atoms in the conventional cell
Cell: a = 7.027 Å, b = 10.824 Å, c = 9.277 Å, β = 111.57 °
Li ×2; neighbours 4 O at 1.89–2.13 Å
Li ×2; neighbours 5 O at 1.89–2.43 Å
Li ×2; neighbours 4 O at 1.86–2.21 Å
Sb ×2; neighbours 3 O at 1.98–2.04 Å
Sb ×2; neighbours 4 O at 1.98–2.34 Å
Sb ×2; neighbours 4 O at 1.99–2.32 Å
P ×2; neighbours 4 O at 1.50–1.59 Å
P ×2; neighbours 4 O at 1.50–1.55 Å
P ×2; neighbours 4 O at 1.51–1.56 Å
P ×2; neighbours 4 O at 1.50–1.57 Å
O ×2; neighbours 1 P at 1.51 Å, 2 Li at 1.89–1.95 Å
O ×2; neighbours 1 P at 1.59 Å, 1 Sb at 2.04 Å, 1 Li at 2.13 Å
O ×2; neighbours 1 P at 1.50 Å, 2 Li at 1.89–1.96 Å
O ×2; neighbours 1 P at 1.55 Å, 1 Sb at 2.25 Å, 1 Li at 2.34 Å
O ×2; neighbours 1 P at 1.55 Å, 1 Sb at 1.98 Å
O ×2; neighbours 1 P at 1.50 Å, 1 Li at 1.86 Å
O ×2; neighbours 1 P at 1.58 Å, 1 Sb at 2.04 Å
O ×2; neighbours 1 P at 1.51 Å, 1 Li at 2.03 Å
O ×2; neighbours 1 P at 1.57 Å, 1 Sb at 2.00 Å, 1 Li at 2.21 Å
O ×2; neighbours 1 P at 1.55 Å, 1 Li at 2.00 Å, 1 Sb at 2.10 Å
O ×2; neighbours 1 P at 1.50 Å, 1 Li at 2.43 Å
O ×2; neighbours 1 P at 1.56 Å, 1 Sb at 1.98 Å
O ×2; neighbours 1 P at 1.54 Å, 1 Sb at 1.99 Å
O ×2; neighbours 1 P at 1.53 Å, 1 Sb at 2.32 Å
O ×2; neighbours 1 P at 1.57 Å, 1 Sb at 2.06 Å, 1 Li at 2.21 Å
O ×2; neighbours 1 P at 1.53 Å, 1 Li at 1.98 Å, 1 Sb at 2.34 Å
Volume 328.1 Å³ per formula unit, formation energy -58.33 eV per formula unit

BaCo2N2
Space group I4/mcm (No. 140), 20 atoms in the conventional cell
Cell: a = 6.119 Å, c = 8.815 Å
Ba ×4; neighbours 8 N at 3.18 Å
Co ×8; neighbours 3 N at 1.76–1.82 Å, 1 Co at 2.28 Å
N ×8; neighbours 3 Co at 1.76–1.82 Å, 4 Ba at 3.18 Å
Volume 82.5 Å³ per formula unit, formation energy -1.57 eV per formula unit
Same arrangement of atoms: BaNi2N2

MgPrCr4O12
Space group P1 (No. 1), 18 atoms in the conventional cell
Cell: a = 4.625 Å, b = 4.705 Å, c = 10.388 Å, α = 91.52 °, β = 93.37 °, γ = 90.72 °
Pr ×1; neighbours 8 O at 2.39–2.60 Å
Mg ×1; neighbours 6 O at 2.07–2.39 Å
Cr ×1; neighbours 5 O at 1.67–1.97 Å
Cr ×1; neighbours 5 O at 1.60–2.05 Å
Cr ×1; neighbours 5 O at 1.62–2.06 Å
Cr ×1; neighbours 5 O at 1.72–2.00 Å
O ×1; neighbours 2 Cr at 1.77–1.91 Å, 1 Pr at 2.45 Å
O ×1; neighbours 2 Cr at 1.68–2.00 Å, 1 Pr at 2.60 Å
O ×1; neighbours 2 Cr at 1.79–1.86 Å, 1 Pr at 2.58 Å
O ×1; neighbours 2 Cr at 1.70–2.05 Å, 1 Pr at 2.50 Å
O ×1; neighbours 2 Cr at 1.72–1.97 Å, 1 Mg at 2.08 Å
O ×1; neighbours 2 Cr at 1.77–1.94 Å, 1 Mg at 2.12 Å
O ×1; neighbours 2 Cr at 1.82–1.88 Å, 1 Mg at 2.07 Å
O ×1; neighbours 2 Cr at 1.60–2.06 Å
O ×1; neighbours 1 Cr at 1.67 Å, 2 Mg at 2.25–2.39 Å
O ×1; neighbours 1 Cr at 1.73 Å, 2 Pr at 2.42–2.46 Å
O ×1; neighbours 1 Cr at 1.62 Å, 1 Mg at 2.18 Å
O ×1; neighbours 1 Cr at 1.77 Å, 2 Pr at 2.39 Å
Volume 225.5 Å³ per formula unit, formation energy -38.18 eV per formula unit

BaNi3V2H2O10
Space group R-3m (No. 166), 54 atoms in the conventional cell
Cell: a = 5.843 Å, c = 20.932 Å
Ba ×3; neighbours 12 O at 2.82–3.37 Å
V ×6; neighbours 4 O at 1.66–1.74 Å
Ni ×9; neighbours 6 O at 1.93–2.11 Å
H ×6; neighbours 1 O at 0.98 Å
O ×18; neighbours 1 V at 1.74 Å, 2 Ni at 2.11 Å, 1 Ba at 2.82 Å
O ×6; neighbours 1 V at 1.66 Å, 3 Ba at 3.37 Å
O ×6; neighbours 1 H at 0.98 Å, 3 Ni at 1.93 Å
Volume 206.3 Å³ per formula unit, formation energy -36.50 eV per formula unit